Relaxed crystal structures (calculated, ±5 kJ/mol per atom)

### TcPt3
Space group I4/mmm (No. 139), 8 atoms in the conventional cell
Cell: a = 3.864 Å, c = 7.851 Å
Tc ×2; neighbours 12 Pt at 2.73–2.75 Å
Pt ×4; neighbours 8 Pt at 2.73–2.75 Å, 4 Tc at 2.75 Å
Pt ×2; neighbours 4 Tc at 2.73 Å, 8 Pt at 2.75 Å
Volume 58.6 Å³ per formula unit, formation energy -47 kJ/mol

### Tc3Pt
Space group P-6m2 (No. 187), 4 atoms in the conventional cell
Cell: a = 2.741 Å, c = 8.798 Å
Tc ×1; neighbours 12 Tc at 2.68–2.74 Å
Tc ×2; neighbours 9 Tc at 2.68–2.74 Å, 3 Pt at 2.74 Å
Pt ×1; neighbours 6 Pt at 2.74 Å, 6 Tc at 2.74 Å
Volume 57.3 Å³ per formula unit, formation energy -36 kJ/mol

### Tc3Pt
Space group P6_3/mmc (No. 194), 8 atoms in the conventional cell
Cell: a = 5.491 Å, c = 4.362 Å
Tc ×6; neighbours 8 Tc at 2.62–2.87 Å, 4 Pt at 2.74 Å
Pt ×2; neighbours 12 Tc at 2.74 Å
Volume 56.9 Å³ per formula unit, formation energy -112 kJ/mol